# Crystal structures (calculated, machine-learned potential, ±1.2 kcal/mol per atom)

KNa2AlH6
Space group P2_1 (No. 4), 20 atoms in the conventional cell
Cell: a = 6.543 Å, b = 4.466 Å, c = 10.797 Å, β = 105.03 °
K ×2 at 0.5009 0.1910 0.2180; neighbours 12 H at 2.68–3.38 Å
Na ×2 at 0.9852 0.5152 0.6456; neighbours 5 H at 2.26–2.81 Å
Na ×2 at 0.9910 0.6373 0.1098; neighbours 6 H at 2.20–2.77 Å
Al ×2 at 0.4052 0.6375 0.4647; neighbours 2 H at 1.67 Å
H ×2 at 0.6706 0.1419 0.0001; neighbours 1 Na at 2.77 Å, 3 K at 2.86–3.38 Å
H ×2 at 0.1850 0.6684 0.5155; neighbours 1 Al at 1.67 Å, 2 Na at 2.26–2.38 Å, 1 K at 3.07 Å
H ×2 at 0.4367 0.6723 0.0439; neighbours 3 K at 2.81–2.96 Å
H ×2 at 0.7090 0.1697 0.6920; neighbours 1 Al at 1.67 Å, 2 Na at 2.50–2.52 Å, 2 K at 2.84–2.99 Å
H ×2 at 0.9169 0.6457 0.8862; neighbours 4 Na at 2.27–2.81 Å, 1 K at 2.68 Å
H ×2 at 0.2417 0.2109 0.7780; neighbours 2 Na at 2.20–2.34 Å, 2 K at 2.72–2.86 Å
Volume 152.4 Å³ per formula unit, formation energy -31 kcal/mol

K3NaAl12H8Si12O48
Space group P2/c (No. 13), 168 atoms in the conventional cell
Cell: a = 10.295 Å, b = 8.940 Å, c = 21.566 Å, β = 113.13 °
K ×4 at 0.7514 0.8958 0.2502; neighbours 12 O at 2.74–3.52 Å
K ×2 at 0.0000 0.3990 0.2500; neighbours 10 O at 2.67–3.36 Å
Na ×2 at 0.5000 0.5556 0.7500; neighbours 4 O at 2.36–2.76 Å
Al ×4 at 0.3746 0.4156 0.5006; neighbours 6 O at 1.86–1.96 Å
Al ×4 at 0.1256 0.5844 0.4993; neighbours 6 O at 1.85–1.96 Å
Al ×4 at 0.0943 0.7375 0.3637; neighbours 4 O at 1.73–1.74 Å
Al ×4 at 0.1239 0.9140 0.4991; neighbours 6 O at 1.86–1.96 Å
Al ×4 at 0.4069 0.2623 0.6366; neighbours 4 O at 1.72–1.74 Å
Al ×4 at 0.3767 0.0860 0.5013; neighbours 6 O at 1.86–1.96 Å
Si ×4 at 0.3387 0.2416 0.3651; neighbours 4 O at 1.61–1.62 Å
Si ×4 at 0.3527 0.5667 0.3630; neighbours 4 O at 1.59–1.64 Å
Si ×4 at 0.1631 0.7582 0.6354; neighbours 4 O at 1.61–1.62 Å
Si ×4 at 0.1483 0.4328 0.6369; neighbours 4 O at 1.60–1.65 Å
Si ×4 at 0.0929 0.0689 0.3644; neighbours 4 O at 1.59–1.64 Å
Si ×4 at 0.4076 0.9316 0.6363; neighbours 4 O at 1.59–1.64 Å
H ×4 at 0.3697 0.8542 0.4328; neighbours 1 O at 0.96 Å
H ×4 at 0.1297 0.1457 0.5675; neighbours 1 O at 0.96 Å
H ×4 at 0.1264 0.3425 0.4452; neighbours 1 O at 0.96 Å
H ×4 at 0.3739 0.6569 0.5554; neighbours 1 O at 0.96 Å
O ×4 at 0.9610 0.6072 0.3296; neighbours 1 Si at 1.60 Å, 1 Al at 1.73 Å, 2 K at 2.67–3.37 Å
O ×4 at 0.2349 0.6940 0.3424; neighbours 1 Si at 1.59 Å, 1 Al at 1.73 Å, 1 K at 2.74 Å
O ×4 at 0.2840 0.4041 0.3324; neighbours 2 Si at 1.62–1.64 Å, 1 K at 2.76 Å
O ×4 at 0.4265 0.9419 0.4497; neighbours 1 H at 0.96 Å, 2 Al at 1.90 Å
O ×4 at 0.3922 0.2478 0.4457; neighbours 1 Si at 1.61 Å, 2 Al at 1.93–1.96 Å
O ×4 at 0.4283 0.5498 0.4449; neighbours 1 Si at 1.63 Å, 2 Al at 1.92 Å
O ×4 at 0.5381 0.3958 0.6716; neighbours 1 Si at 1.61 Å, 1 Al at 1.74 Å, 1 Na at 2.36 Å, 1 K at 3.40 Å
O ×4 at 0.2673 0.3064 0.6581; neighbours 1 Si at 1.60 Å, 1 Al at 1.72 Å, 1 K at 2.74 Å
O ×4 at 0.2186 0.5955 0.6683; neighbours 2 Si at 1.62–1.65 Å, 1 Na at 2.76 Å, 1 K at 3.36 Å
O ×4 at 0.0727 0.0583 0.5503; neighbours 1 H at 0.96 Å, 2 Al at 1.90 Å
O ×4 at 0.1090 0.7517 0.5547; neighbours 1 Si at 1.61 Å, 2 Al at 1.93–1.96 Å
O ×4 at 0.0725 0.4501 0.5549; neighbours 1 Si at 1.64 Å, 2 Al at 1.92 Å
O ×4 at 0.2029 0.1323 0.3325; neighbours 2 Si at 1.62–1.64 Å, 2 K at 2.92–3.21 Å
O ×4 at 0.9639 0.1905 0.3426; neighbours 2 Si at 1.62 Å, 2 K at 2.86–3.50 Å
O ×4 at 0.0339 0.9132 0.3294; neighbours 1 Si at 1.59 Å, 1 Al at 1.74 Å, 2 K at 2.74–3.29 Å
O ×4 at 0.1776 0.4346 0.4503; neighbours 1 H at 0.96 Å, 2 Al at 1.89 Å
O ×4 at 0.1392 0.7492 0.4500; neighbours 3 Al at 1.74–1.86 Å
O ×4 at 0.1759 0.0574 0.4457; neighbours 1 Si at 1.62 Å, 2 Al at 1.93–1.96 Å
O ×4 at 0.2962 0.8705 0.6677; neighbours 2 Si at 1.62–1.64 Å, 1 K at 2.90 Å
O ×4 at 0.5354 0.8090 0.6577; neighbours 2 Si at 1.62 Å, 1 K at 3.52 Å
O ×4 at 0.4684 0.0872 0.6710; neighbours 1 Si at 1.59 Å, 1 Al at 1.74 Å, 2 K at 2.74–3.32 Å
O ×4 at 0.3223 0.5649 0.5495; neighbours 1 H at 0.96 Å, 2 Al at 1.89 Å
O ×4 at 0.3621 0.2512 0.5504; neighbours 3 Al at 1.73–1.86 Å
O ×4 at 0.3245 0.9436 0.5549; neighbours 1 Si at 1.63 Å, 2 Al at 1.93–1.96 Å
Volume 912.6 Å³ per formula unit, formation energy -5771 kcal/mol

KNaAl6H4Si6O24
Space group P2/c (No. 13), 84 atoms in the conventional cell
Cell: a = 5.133 Å, b = 8.922 Å, c = 19.693 Å, β = 95.23 °
K ×2 at 0.0000 0.0998 0.2500; neighbours 12 O at 2.69–3.47 Å
Na ×2 at 0.5000 0.5652 0.2500; neighbours 6 O at 2.37–3.01 Å
Al ×4 at 0.2493 0.0861 0.0010; neighbours 6 O at 1.86–1.95 Å
Al ×4 at 0.4611 0.2627 0.1380; neighbours 4 O at 1.72–1.74 Å
Al ×4 at 0.7478 0.5843 0.9995; neighbours 6 O at 1.85–1.96 Å
Si ×4 at 0.4566 0.9305 0.1374; neighbours 4 O at 1.59–1.64 Å
Si ×4 at 0.9791 0.4333 0.1387; neighbours 4 O at 1.59–1.64 Å
Si ×4 at 0.9454 0.7575 0.1369; neighbours 4 O at 1.61–1.62 Å
H ×4 at 0.3618 0.6577 0.0557; neighbours 1 O at 0.96 Å
H ×4 at 0.8749 0.1458 0.0684; neighbours 1 O at 0.96 Å
O ×4 at 0.4596 0.9421 0.0551; neighbours 1 Si at 1.63 Å, 2 Al at 1.93–1.95 Å
O ×4 at 0.3774 0.2512 0.0508; neighbours 3 Al at 1.73–1.86 Å
O ×4 at 0.4539 0.5655 0.0501; neighbours 1 H at 0.96 Å, 2 Al at 1.89 Å
O ×4 at 0.4042 0.0869 0.1721; neighbours 1 Si at 1.59 Å, 1 Al at 1.74 Å, 2 K at 2.69–3.30 Å
O ×4 at 0.2453 0.8064 0.1596; neighbours 2 Si at 1.62 Å, 1 Na at 3.01 Å, 1 K at 3.47 Å
O ×4 at 0.7434 0.8705 0.1693; neighbours 2 Si at 1.62–1.64 Å, 1 K at 2.84 Å
O ×4 at 0.9663 0.4504 0.0558; neighbours 1 Si at 1.63 Å, 2 Al at 1.92 Å
O ×4 at 0.8929 0.7515 0.0553; neighbours 1 Si at 1.61 Å, 2 Al at 1.93–1.96 Å
O ×4 at 0.9544 0.0582 0.0509; neighbours 1 H at 0.96 Å, 2 Al at 1.89 Å
O ×4 at 0.8942 0.5950 0.1700; neighbours 2 Si at 1.62–1.64 Å, 1 Na at 2.69 Å
O ×4 at 0.7865 0.3041 0.1592; neighbours 1 Si at 1.59 Å, 1 Al at 1.72 Å, 1 K at 2.71 Å
O ×4 at 0.2687 0.3977 0.1730; neighbours 1 Si at 1.61 Å, 1 Al at 1.74 Å, 1 Na at 2.37 Å, 1 K at 3.41 Å
Volume 449.0 Å³ per formula unit, formation energy -2880 kcal/mol

KNaAl6H4Si6O24
Space group P1 (No. 1), 168 atoms in the conventional cell
Cell: a = 8.920 Å, b = 10.272 Å, c = 19.698 Å, α = 85.08 °, β = 89.95 °, γ = 90.00 °
K: neighbours 10 to 12 O at 2.66–3.47 Å
Na: neighbours 4 to 6 O at 2.37–3.04 Å
Al: neighbours 4 to 6 O at 1.72–1.96 Å
Si: neighbours 4 O at 1.58–1.65 Å
H: neighbours 1 O at 0.96 Å
O: neighbours 0 to 2 Si at 1.58–1.65 Å, 0 to 3 Al at 1.72–1.96 Å, 0 to 1 H at 0.96 Å, 0 to 1 Na at 2.37–3.04 Å, 0 to 2 K at 2.66–3.47 Å
Volume 449.6 Å³ per formula unit, formation energy -2880 kcal/mol

KNa3Al12H8Si12O48
Space group P2/c (No. 13), 168 atoms in the conventional cell
Cell: a = 10.255 Å, b = 8.889 Å, c = 21.397 Å, β = 115.06 °
K ×2 at 0.5000 0.6033 0.7500; neighbours 12 O at 2.58–3.53 Å
Na ×4 at 0.2512 0.8634 0.2505; neighbours 5 O at 2.47–3.04 Å
Na ×2 at 0.0000 0.4347 0.2500; neighbours 6 O at 2.40–3.02 Å
Al ×4 at 0.6261 0.4154 0.9993; neighbours 6 O at 1.85–1.95 Å
Al ×4 at 0.8743 0.5847 0.0006; neighbours 6 O at 1.85–1.95 Å
Al ×4 at 0.9167 0.7396 0.1399; neighbours 4 O at 1.73 Å
Al ×4 at 0.8766 0.9144 0.0014; neighbours 6 O at 1.86–1.96 Å
Al ×4 at 0.5842 0.2610 0.8602; neighbours 4 O at 1.73–1.75 Å
Al ×4 at 0.6242 0.0857 0.9991; neighbours 6 O at 1.86–1.96 Å
Si ×4 at 0.6753 0.2419 0.1385; neighbours 4 O at 1.61–1.63 Å
Si ×4 at 0.6588 0.5690 0.1399; neighbours 4 O at 1.60–1.65 Å
Si ×4 at 0.8283 0.7588 0.8624; neighbours 4 O at 1.61–1.62 Å
Si ×4 at 0.8436 0.4311 0.8602; neighbours 4 O at 1.61–1.63 Å
Si ×4 at 0.9205 0.0682 0.1401; neighbours 4 O at 1.59–1.64 Å
Si ×4 at 0.5799 0.9309 0.8607; neighbours 4 O at 1.59–1.64 Å
H ×4 at 0.6356 0.8539 0.0698; neighbours 1 O at 0.96 Å
H ×4 at 0.8640 0.1467 0.9311; neighbours 1 O at 0.96 Å
H ×4 at 0.8791 0.3424 0.0568; neighbours 1 O at 0.96 Å
H ×4 at 0.6213 0.6583 0.9436; neighbours 1 O at 0.96 Å
O ×4 at 0.0488 0.6031 0.1750; neighbours 1 Si at 1.61 Å, 1 Al at 1.73 Å, 1 Na at 2.40 Å
O ×4 at 0.7767 0.7010 0.1624; neighbours 1 Si at 1.61 Å, 1 Al at 1.73 Å, 1 Na at 2.47 Å
O ×4 at 0.7358 0.4063 0.1715; neighbours 2 Si at 1.63–1.65 Å, 1 Na at 2.52 Å, 1 K at 3.48 Å
O ×4 at 0.5766 0.9409 0.0511; neighbours 1 H at 0.96 Å, 2 Al at 1.89 Å
O ×4 at 0.6147 0.2486 0.0560; neighbours 1 Si at 1.61 Å, 2 Al at 1.92–1.95 Å
O ×4 at 0.5775 0.5518 0.0561; neighbours 1 Si at 1.63 Å, 2 Al at 1.92 Å
O ×4 at 0.4495 0.3945 0.8260; neighbours 1 Si at 1.60 Å, 1 Al at 1.73 Å, 1 K at 2.66 Å, 1 Na at 3.04 Å
O ×4 at 0.7247 0.3001 0.8377; neighbours 1 Si at 1.61 Å, 1 Al at 1.74 Å, 1 Na at 2.47 Å, 1 K at 3.53 Å
O ×4 at 0.7714 0.5944 0.8302; neighbours 2 Si at 1.62–1.63 Å, 1 K at 2.58 Å
O ×4 at 0.9225 0.0587 0.9487; neighbours 1 H at 0.96 Å, 2 Al at 1.89 Å
O ×4 at 0.8881 0.7523 0.9448; neighbours 1 Si at 1.61 Å, 2 Al at 1.92–1.95 Å
O ×4 at 0.9235 0.4470 0.9441; neighbours 1 Si at 1.63 Å, 2 Al at 1.92 Å
O ×4 at 0.8093 0.1263 0.1719; neighbours 2 Si at 1.62–1.64 Å
O ×4 at 0.0460 0.1957 0.1608; neighbours 2 Si at 1.62 Å, 1 Na at 3.02 Å
O ×4 at 0.9914 0.9130 0.1754; neighbours 1 Si at 1.59 Å, 1 Al at 1.75 Å, 1 Na at 2.50 Å
O ×4 at 0.8271 0.4352 0.0508; neighbours 1 H at 0.96 Å, 2 Al at 1.89 Å
O ×4 at 0.8640 0.7490 0.0517; neighbours 3 Al at 1.73–1.86 Å
O ×4 at 0.8296 0.0554 0.0568; neighbours 1 Si at 1.63 Å, 2 Al at 1.92–1.96 Å
O ×4 at 0.6900 0.8698 0.8287; neighbours 2 Si at 1.62–1.64 Å, 1 K at 3.08 Å
O ×4 at 0.4529 0.8043 0.8398; neighbours 2 Si at 1.62 Å, 1 K at 2.81 Å
O ×4 at 0.5110 0.0864 0.8251; neighbours 1 Si at 1.59 Å, 1 Al at 1.75 Å, 1 Na at 2.50 Å
O ×4 at 0.6731 0.5656 0.9488; neighbours 1 H at 0.96 Å, 2 Al at 1.89 Å
O ×4 at 0.6370 0.2507 0.9486; neighbours 3 Al at 1.74–1.86 Å
O ×4 at 0.6710 0.9435 0.9439; neighbours 1 Si at 1.63 Å, 2 Al at 1.92–1.96 Å
Volume 883.4 Å³ per formula unit, formation energy -5749 kcal/mol

KNi3AlH2Si3O12
Space group P1 (No. 1), 22 atoms in the conventional cell
Cell: a = 5.266 Å, b = 5.267 Å, c = 10.295 Å, α = 80.20 °, β = 85.17 °, γ = 60.01 °
K ×1 at 0.0010 0.0042 0.9858; neighbours 12 O at 2.71–3.46 Å
Al ×1 at 0.3340 0.4091 0.7712; neighbours 4 O at 1.74 Å
Si ×1 at 0.6670 0.7415 0.7745; neighbours 4 O at 1.62–1.65 Å
Si ×1 at 0.6676 0.5886 0.2332; neighbours 4 O at 1.59–1.64 Å
Si ×1 at 0.3341 0.2541 0.2334; neighbours 4 O at 1.59–1.64 Å
Ni ×1 at 0.6628 0.1663 0.5042; neighbours 6 O at 1.99–2.12 Å
Ni ×1 at 0.3360 0.8279 0.5038; neighbours 6 O at 2.00–2.10 Å
Ni ×1 at 0.0012 0.5024 0.5039; neighbours 6 O at 2.00–2.12 Å
H ×1 at 0.0009 0.1052 0.6916; neighbours 1 O at 0.96 Å
H ×1 at 0.9906 0.9015 0.3034; neighbours 1 O at 0.96 Å
O ×1 at 0.0005 0.1352 0.5971; neighbours 1 H at 0.96 Å, 3 Ni at 2.01 Å
O ×1 at 0.9964 0.8707 0.3977; neighbours 1 H at 0.96 Å, 3 Ni at 2.05–2.07 Å
O ×1 at 0.3344 0.4661 0.5999; neighbours 1 Al at 1.74 Å, 3 Ni at 1.99 Å
O ×1 at 0.6661 0.7960 0.6120; neighbours 1 Si at 1.65 Å, 3 Ni at 2.06 Å
O ×1 at 0.6688 0.5378 0.3901; neighbours 1 Si at 1.59 Å, 3 Ni at 2.09–2.12 Å
O ×1 at 0.3340 0.2003 0.3902; neighbours 1 Si at 1.59 Å, 3 Ni at 2.09–2.12 Å
O ×1 at 0.4247 0.6460 0.8297; neighbours 1 Si at 1.62 Å, 1 Al at 1.75 Å, 2 K at 2.71–3.45 Å
O ×1 at 0.5904 0.0424 0.8296; neighbours 1 Si at 1.62 Å, 1 Al at 1.75 Å, 2 K at 2.71–3.45 Å
O ×1 at 0.5051 0.4368 0.1739; neighbours 2 Si at 1.64 Å, 2 K at 3.23–3.27 Å
O ×1 at 0.4969 0.9417 0.1726; neighbours 2 Si at 1.64 Å, 2 K at 3.22–3.26 Å
O ×1 at 0.9868 0.4803 0.8292; neighbours 1 Si at 1.62 Å, 1 Al at 1.75 Å, 2 K at 2.71–3.46 Å
O ×1 at 0.0009 0.4457 0.1731; neighbours 2 Si at 1.64 Å, 2 K at 3.23–3.26 Å
Volume 243.7 Å³ per formula unit, formation energy -1223 kcal/mol


# Polymorphs of KMg6AlO8 (±7 meV/atom)

a) Pm, 164.4 Å³ per formula unit, energy above the lowest 131 meV/atom
   K: 8 O at 2.20–3.36 Å
   Mg: 6 O at 1.89–2.33 Å
   Al: 4 O at 1.74–1.92 Å
   O: 0 to 1 Al at 1.74–1.92 Å, 2 to 6 Mg at 1.89–2.33 Å, 0 to 2 K at 2.20–3.36 Å
b) Amm2, 189.6 Å³ per formula unit, energy above the lowest 0 meV/atom
   K: 6 O at 2.48–2.75 Å
   Mg: 4 to 6 O at 1.94–2.42 Å
   Al: 4 O at 1.74–1.77 Å
   O: 0 to 1 Al at 1.74–1.77 Å, 3 to 4 Mg at 1.94–2.42 Å, 0 to 2 K at 2.48–2.75 Å


# Polymorphs of KNaAl6H4Si6O24 (±6 kcal/mol)

a) P2, 448.3 Å³ per formula unit, energy above the lowest 0.0 kcal/mol; a = 5.135 Å, b = 8.908 Å, c = 19.643 Å, β = 93.8 °
   K: 10 O at 2.68–3.38 Å
   Na: 6 O at 2.39–3.04 Å
   Al: 4 to 6 O at 1.72–1.96 Å
   Si: 4 O at 1.59–1.65 Å
   H: 1 O at 0.96 Å
   O: 0 to 2 Si at 1.59–1.65 Å, 0 to 3 Al at 1.72–1.96 Å, 0 to 1 H at 0.96 Å, 0 to 2 Na at 2.39–3.04 Å, 0 to 2 K at 2.68–3.38 Å
b) P2/c, 449.0 Å³ per formula unit, energy above the lowest 1.5 kcal/mol; a = 5.133 Å, b = 8.922 Å, c = 19.693 Å, β = 95.2 °
   K: 12 O at 2.69–3.47 Å
   Na: 6 O at 2.37–3.01 Å
   Al: 4 to 6 O at 1.72–1.96 Å
   Si: 4 O at 1.59–1.64 Å
   H: 1 O at 0.96 Å
   O: 0 to 2 Si at 1.59–1.64 Å, 0 to 3 Al at 1.72–1.96 Å, 0 to 1 H at 0.96 Å, 0 to 2 K at 2.69–3.47 Å, 0 to 1 Na at 2.37–3.01 Å
c) P1, 449.6 Å³ per formula unit, energy above the lowest 1.9 kcal/mol; a = 8.920 Å, b = 10.272 Å, c = 19.698 Å, α = 85.1 °, β = 89.9 °, γ = 90.0 °
   K: 10 to 12 O at 2.66–3.47 Å
   Na: 4 to 6 O at 2.37–3.04 Å
   Al: 4 to 6 O at 1.72–1.96 Å
   Si: 4 O at 1.58–1.65 Å
   H: 1 O at 0.96 Å
   O: 0 to 2 Si at 1.58–1.65 Å, 0 to 3 Al at 1.72–1.96 Å, 0 to 1 H at 0.96 Å, 0 to 1 Na at 2.37–3.04 Å, 0 to 2 K at 2.66–3.47 Å
d) P2, 448.5 Å³ per formula unit, energy above the lowest 1.6 kcal/mol; a = 5.135 Å, b = 17.834 Å, c = 19.662 Å, β = 94.9 °
   K: 10 to 12 O at 2.66–3.47 Å
   Na: 6 O at 2.37–3.05 Å
   Al: 4 to 6 O at 1.72–1.97 Å
   Si: 4 O at 1.59–1.64 Å
   H: 1 O at 0.96 Å
   O: 0 to 2 Si at 1.59–1.64 Å, 0 to 3 Al at 1.72–1.97 Å, 0 to 1 H at 0.96 Å, 0 to 2 K at 2.66–3.47 Å, 0 to 1 Na at 2.37–3.05 Å


# K3AlL6, L = Cl, Br and I, space group Fm-3m (No. 225) (±3 kJ/mol per atom)

compound,a (Å),volume per formula unit (Å³),formation energy from the elements (kJ/mol)
K3AlCl6,10.351,277.3,-2005
K3AlBr6,10.972,330.2,-1605
K3AlI6,11.907,422.0,-1167